## Isostructural T2CuBiF6, T = K, Rb and Cs, Fm-3m (No. 225) (computed, machine-learned potential, ±0.7 kcal/mol per atom)

{"compound": "K2CuBiF6", "a (Å)": "8.804", "formation energy from the elements (kcal/mol)": "-534"}
{"compound": "Rb2CuBiF6", "a (Å)": "8.870", "formation energy from the elements (kcal/mol)": "-543"}
{"compound": "Cs2CuBiF6", "a (Å)": "9.012", "formation energy from the elements (kcal/mol)": "-550"}